Polymorphs of Mg14FeBiO16 (calculated, machine-learned potential, ±7 meV/atom)

1) Pm, 335.5 Å³ per formula unit, relative energy 0 meV/atom; a = 8.248 Å, b = 4.145 Å, c = 9.817 Å, β = 91.9 °
   Mg: 5 to 6 O at 2.00–2.43 Å
   Fe: 5 O at 2.01–2.22 Å
   Bi: 5 O at 2.23–2.74 Å
   O: 3 to 6 Mg at 2.00–2.43 Å, 0 to 2 Fe at 2.01–2.22 Å, 0 to 2 Bi at 2.23–2.74 Å

2) P4/mmm, 317.5 Å³ per formula unit, relative energy 9 meV/atom; a = 8.585 Å, c = 4.308 Å
   Mg: 6 O at 2.00–2.29 Å
   Fe: 6 O at 2.15–2.25 Å
   Bi: 6 O at 2.15–2.29 Å
   O: 4 to 6 Mg at 2.00–2.29 Å, 0 to 2 Fe at 2.15–2.25 Å, 0 to 2 Bi at 2.15–2.29 Å

* * *

E6FeBi2, E = Tb, Dy, Ho, Er and Tm, space group P-62m (No. 189) (±5 kJ/mol per atom)

| compound | a (Å) | c (Å) | volume per formula unit (Å³) | E–Fe distance (Å) | energy of formation (kJ/mol) |
| --- | --- | --- | --- | --- | --- |
| Tb6FeBi2 | 8.267 | 4.136 | 244.8 | 2.83 | -474 |
| Dy6FeBi2 | 8.211 | 4.128 | 241.0 | 2.82 | -474 |
| Ho6FeBi2 | 8.174 | 4.122 | 238.5 | 2.81 | -467 |
| Er6FeBi2 | 8.138 | 4.120 | 236.3 | 2.80 | -460 |
| Tm6FeBi2 | 8.105 | 4.123 | 234.5 | 2.80 | -454 |

* * *

Crystal structure (±0.03 eV/atom)

### Ba2GaBiS5
Space group Pnma (No. 62), 36 atoms in the conventional cell
Cell: a = 12.118 Å, b = 8.880 Å, c = 8.880 Å
Ba ×8; neighbours 8 S at 3.23–3.39 Å
Ga ×4; neighbours 4 S at 2.22–2.30 Å
Bi ×4; neighbours 6 S at 2.53–3.25 Å
S ×8; neighbours 1 Ga at 2.30 Å, 2 Bi at 2.64–3.06 Å, 2 Ba at 3.30–3.39 Å
S ×4; neighbours 1 Bi at 2.53 Å, 4 Ba at 3.26–3.31 Å
S ×4; neighbours 1 Ga at 2.25 Å, 4 Ba at 3.23–3.33 Å, 1 Bi at 3.25 Å
S ×4; neighbours 1 Ga at 2.22 Å, 4 Ba at 3.27 Å
Volume 238.9 Å³ per formula unit, formation energy -1.520 eV/atom

* * *

Polymorphs of CaGaBiB2O7 (±8 kJ/mol)

a) P1, 142.8 Å³ per formula unit, energy above the lowest 677.4 kJ/mol
   Ca: 7 to 8 O at 2.27–3.04 Å
   Ga: 4 to 5 O at 1.83–2.13 Å
   Bi: 5 to 8 O at 2.12–2.81 Å
   B: 1 to 4 O at 1.26–1.53 Å, 0 to 1 B at 1.75 Å
   O: 0 to 2 B at 1.26–1.53 Å, 0 to 2 Bi at 2.12–2.81 Å, 0 to 2 Ca at 2.27–3.04 Å, 0 to 1 Ga at 1.83–2.13 Å, 0 to 1 O at 1.47–1.55 Å
b) Cmm2, 130.1 Å³ per formula unit, energy above the lowest 0.0 kJ/mol
   Ca: 8 O at 2.34–2.58 Å
   Ga: 4 O at 1.83 Å
   Bi: 8 O at 2.31–2.66 Å
   B: 4 O at 1.40–1.53 Å
   O: 1 to 2 B at 1.40–1.53 Å, 0 to 2 Bi at 2.31–2.66 Å, 0 to 2 Ca at 2.34–2.58 Å, 0 to 1 Ga at 1.83 Å

* * *

Polymorphs of GaBiN2 (±7 meV/atom)

A) P2_1/c, 65.4 Å³ per formula unit, energy above the lowest 0 meV/atom; a = 7.318 Å, b = 6.430 Å, c = 5.732 Å, β = 104.0 °
   Ga (0.128, 0.361, 0.641): 4 N at 1.88–2.01 Å
   Bi (0.317, 0.884, 0.694): 3 N at 2.10–2.25 Å
   N (0.153, 0.874, 0.972): 2 Ga at 1.99–2.01 Å, 2 Bi at 2.22–2.25 Å
   N (0.216, 0.358, 0.978): 2 Ga at 1.88 Å, 1 Bi at 2.10 Å

B) Pbca, 58.5 Å³ per formula unit, energy above the lowest 15 meV/atom; a = 5.678 Å, b = 10.608 Å, c = 15.540 Å
   Ga (0.763, 0.006, 0.184): 4 N at 1.91–1.97 Å
   Ga (0.783, 0.268, 0.064): 4 N at 1.93–1.98 Å
   Bi (0.752, 0.999, 0.442): 4 N at 2.16–2.90 Å
   Bi (0.825, 0.271, 0.302): 4 N at 2.18–2.61 Å
   N (0.515, 0.425, 0.264): 2 Ga at 1.97 Å, 2 Bi at 2.21–2.47 Å
   N (0.586, 0.325, 0.485): 2 Ga at 1.93–1.98 Å, 2 Bi at 2.16–2.90 Å
   N (0.639, 0.437, 0.072): 2 Ga at 1.97 Å, 2 Bi at 2.23–2.32 Å
   N (0.752, 0.186, 0.177): 2 Ga at 1.91–1.96 Å, 2 Bi at 2.18–2.61 Å

* * *

Crystal structure (±0.7 kcal/mol per atom)

GaBiSe
Space group P-1 (No. 2), 12 atoms in the conventional cell
Cell: a = 7.053 Å, b = 7.154 Å, c = 7.524 Å, α = 67.70 °, β = 88.56 °, γ = 76.08 °
Ga ×2 at 0.3562 0.4010 0.0576; neighbours 2 Se at 2.64–2.71 Å
Ga ×2 at 0.3062 0.9530 0.4178; neighbours 3 Se at 2.41–2.52 Å, 1 Bi at 2.73 Å
Bi ×2 at 0.1562 0.3633 0.7468; neighbours 3 Se at 2.92–3.44 Å
Bi ×2 at 0.3030 0.5965 0.3655; neighbours 1 Ga at 2.73 Å, 1 Bi at 3.17 Å
Se ×2 at 0.6095 0.0499 0.2657; neighbours 3 Ga at 2.46–2.64 Å, 1 Bi at 3.05 Å
Se ×2 at 0.9491 0.7532 0.7802; neighbours 2 Ga at 2.41–2.71 Å, 2 Bi at 2.92–3.44 Å
Volume 85.0 Å³ per formula unit, formation energy −15 kcal/mol

* * *

Crystal structures (±0.07 eV/atom)

Ba2GaBiSe5
Space group Pnma (No. 62), 36 atoms in the conventional cell
Cell: a = 12.659 Å, b = 9.137 Å, c = 9.203 Å
Ba ×8 at 0.8245 0.5082 0.1189; neighbours 8 Se at 3.36–3.52 Å
Ga ×4 at 0.5983 0.7500 0.3329; neighbours 4 Se at 2.34–2.43 Å
Bi ×4 at 0.5252 0.7500 0.9686; neighbours 6 Se at 2.66–3.36 Å
Se ×8 at 0.5597 0.5408 0.1793; neighbours 1 Ga at 2.43 Å, 2 Bi at 2.76–3.17 Å, 2 Ba at 3.41–3.52 Å
Se ×4 at 0.7231 0.7500 0.8730; neighbours 1 Bi at 2.66 Å, 4 Ba at 3.38–3.41 Å
Se ×4 at 0.7817 0.7500 0.3871; neighbours 1 Ga at 2.37 Å, 1 Bi at 3.36 Å, 4 Ba at 3.36–3.45 Å
Se ×4 at 0.9927 0.7500 0.9579; neighbours 1 Ga at 2.34 Å, 4 Ba at 3.38–3.41 Å
Volume 266.1 Å³ per formula unit, formation energy -1.429 eV/atom

---

Na2LuCPO7
Space group P2_1/m (No. 11), 24 atoms in the conventional cell
Cell: a = 5.042 Å, b = 6.845 Å, c = 9.245 Å, β = 90.67 °
Na ×4 at 0.7622 0.0093 0.2896; neighbours 6 O at 2.23–2.63 Å
Lu ×2 at 0.2199 0.7500 0.1296; neighbours 7 O at 2.18–2.86 Å
P ×2 at 0.3008 0.2500 0.0837; neighbours 4 O at 1.53–1.55 Å
C ×2 at 0.2677 0.7500 0.4180; neighbours 3 O at 1.24–1.31 Å
O ×2 at 0.7004 0.2500 0.4483; neighbours 1 C at 1.24 Å, 2 Na at 2.23 Å
O ×2 at 0.0366 0.7500 0.3545; neighbours 1 C at 1.30 Å, 1 Lu at 2.29 Å, 2 Na at 2.32 Å
O ×2 at 0.4670 0.7500 0.3284; neighbours 1 C at 1.31 Å, 1 Lu at 2.21 Å, 2 Na at 2.35 Å
O ×4 at 0.1912 0.0666 0.1551; neighbours 1 P at 1.53 Å, 1 Lu at 2.18 Å, 1 Na at 2.54 Å
O ×2 at 0.7779 0.7500 0.0794; neighbours 1 P at 1.55 Å, 2 Lu at 2.27–2.86 Å, 2 Na at 2.63 Å
O ×2 at 0.6072 0.2500 0.0910; neighbours 1 P at 1.55 Å, 1 Lu at 2.23 Å, 2 Na at 2.58 Å
Volume 159.5 Å³ per formula unit, formation energy -2.639 eV/atom

---

RuH8N3Cl5O
Space group P2_12_12_1 (No. 19), 72 atoms in the conventional cell
Cell: a = 6.810 Å, b = 10.500 Å, c = 13.140 Å
H ×4 at 0.0126 0.7449 0.1138; neighbours 1 N at 1.03 Å
H ×4 at 0.6857 0.7553 0.3716; neighbours 1 N at 1.02 Å
H ×4 at 0.2194 0.6691 0.0788; neighbours 1 N at 1.03 Å
H ×4 at 0.8901 0.6691 0.3557; neighbours 1 N at 1.03 Å
H ×4 at 0.9015 0.8292 0.3564; neighbours 1 N at 1.02 Å
H ×4 at 0.2124 0.7534 0.1871; neighbours 1 N at 1.02 Å
H ×4 at 0.8518 0.7501 0.4641; neighbours 1 N at 1.03 Å
H ×4 at 0.2088 0.8288 0.0752; neighbours 1 N at 1.03 Å
Ru ×4 at 0.6654 0.5002 0.1419; neighbours 1 N at 1.74 Å, 5 Cl at 2.35–2.39 Å
N ×4 at 0.5020 0.5004 0.2435; neighbours 1 O at 1.14 Å, 1 Ru at 1.74 Å
N ×4 at 0.1633 0.7489 0.1136; neighbours 4 H at 1.02 Å
N ×4 at 0.8331 0.7509 0.3866; neighbours 4 H at 1.02 Å
Cl ×4 at 0.6256 0.5023 0.4991; neighbours 1 Ru at 2.35 Å
Cl ×4 at 0.5472 0.5026 0.7450; neighbours 1 Ru at 2.38 Å
Cl ×4 at 0.6001 0.0003 0.4748; neighbours 1 Ru at 2.37 Å
Cl ×4 at 0.8309 0.7270 0.6385; neighbours 1 Ru at 2.39 Å
Cl ×4 at 0.6783 0.7252 0.1372; neighbours 1 Ru at 2.37 Å
O ×4 at 0.6143 0.9987 0.1942; neighbours 1 N at 1.14 Å
Volume 234.9 Å³ per formula unit, formation energy -0.646 eV/atom

---

MoPO5
Space group P4/n (No. 85), 14 atoms in the conventional cell, origin choice 2
Cell: a = 6.162 Å, c = 4.225 Å
Mo ×2 at 0.7500 0.7500 0.8047; neighbours 6 O at 1.67–2.55 Å
P ×2 at 0.2500 0.7500 0.5000; neighbours 4 O at 1.53 Å
O ×8 at 0.4428 0.8118 0.7084; neighbours 1 P at 1.53 Å, 1 Mo at 1.97 Å
O ×2 at 0.2500 0.2500 0.8000; neighbours 2 Mo at 1.67–2.55 Å
Volume 80.2 Å³ per formula unit, formation energy -2.235 eV/atom
Same arrangement of atoms: NbPO5

---

Ce3Pa
Space group P6_3/mmc (No. 194), 8 atoms in the conventional cell
Cell: a = 6.602 Å, c = 5.767 Å
Ce ×6 at 0.1688 0.3375 0.2500; neighbours 14 Ce at 3.26–4.82 Å, 4 Pa at 3.30–3.44 Å
Pa ×2 at 0.3333 0.6667 0.7500; neighbours 12 Ce at 3.30–3.44 Å, 6 Pa at 4.78 Å
Volume 108.8 Å³ per formula unit, formation energy 0.113 eV/atom

---

Er3AlC
Space group Cm (No. 8), 10 atoms in the conventional cell
Cell: a = 11.934 Å, b = 3.508 Å, c = 5.551 Å, β = 108.98 °
Er ×2 at 0.4915 0.0000 0.4348; neighbours 2 C at 2.44 Å, 3 Al at 3.07–3.77 Å, 10 Er at 3.33–3.85 Å
Er ×2 at 0.5542 0.5000 0.9731; neighbours 1 C at 2.32 Å, 2 Al at 3.07 Å, 10 Er at 3.33–4.29 Å
Er ×2 at 0.7914 0.5000 0.7437; neighbours 2 C at 2.42 Å, 4 Al at 3.19–3.40 Å, 10 Er at 3.36–4.29 Å
Al ×2 at 0.7685 0.0000 0.2497; neighbours 1 C at 2.03 Å, 9 Er at 3.07–3.77 Å
C ×2 at 0.8942 0.0000 0.5987; neighbours 1 Al at 2.03 Å, 5 Er at 2.32–2.44 Å
Volume 109.9 Å³ per formula unit, formation energy -0.370 eV/atom

---

CaCeC2O6F
Space group C2/c (No. 15), 132 atoms in the conventional cell
Cell: a = 12.283 Å, b = 7.065 Å, c = 18.602 Å, β = 102.84 °
Ca ×8 at 0.9079 0.2528 0.5005; neighbours 8 O at 2.37–2.88 Å
Ca ×4 at 0.2500 0.2500 0.5000; neighbours 8 O at 2.35–2.80 Å
Ce ×8 at 0.8301 0.2442 0.2505; neighbours 3 F at 2.39–2.41 Å, 8 O at 2.47–3.14 Å
Ce ×4 at 0.0000 0.7575 0.2500; neighbours 3 F at 2.39–2.42 Å, 8 O at 2.49–3.22 Å
C ×8 at 0.9727 0.1056 0.1144; neighbours 3 O at 1.28 Å
C ×8 at 0.2933 0.9589 0.6188; neighbours 3 O at 1.28 Å
C ×8 at 0.3995 0.9038 0.8862; neighbours 3 O at 1.28 Å
O ×8 at 0.6872 0.1382 0.3213; neighbours 1 C at 1.28 Å, 3 Ce at 2.53–3.07 Å
O ×8 at 0.5622 0.7028 0.1195; neighbours 1 C at 1.28 Å, 1 Ca at 2.37 Å, 1 Ce at 2.50 Å
O ×8 at 0.7671 0.6195 0.0555; neighbours 1 C at 1.28 Å, 3 Ca at 2.37–2.80 Å
O ×8 at 0.2999 0.1397 0.6223; neighbours 1 C at 1.28 Å, 1 Ca at 2.35 Å, 1 Ce at 2.47 Å
O ×8 at 0.6152 0.0718 0.0479; neighbours 1 C at 1.29 Å, 3 Ca at 2.40–2.79 Å
O ×8 at 0.9156 0.0624 0.0498; neighbours 1 C at 1.29 Å, 3 Ca at 2.40–2.88 Å
O ×8 at 0.8268 0.5434 0.3292; neighbours 1 C at 1.28 Å, 3 Ce at 2.58–3.22 Å
O ×8 at 0.0572 0.0541 0.3266; neighbours 1 C at 1.29 Å, 3 Ce at 2.54–3.14 Å
O ×8 at 0.0100 0.6764 0.1212; neighbours 1 C at 1.28 Å, 1 Ca at 2.37 Å, 1 Ce at 2.49 Å
F ×8 at 0.1574 0.0858 0.7217; neighbours 3 Ce at 2.39 Å
F ×4 at 0.0000 0.5857 0.7500; neighbours 3 Ce at 2.41 Å
Volume 131.2 Å³ per formula unit, formation energy -2.780 eV/atom

---

Zn2Mo2NO10
Space group C2/m (No. 12), 30 atoms in the conventional cell
Cell: a = 9.125 Å, b = 6.889 Å, c = 7.156 Å, β = 112.74 °
Zn ×4 at 0.2500 0.7500 0.5000; neighbours 6 O at 2.00–2.21 Å
Mo ×4 at 0.5872 0.5000 0.7871; neighbours 4 O at 1.73–1.84 Å
N ×2 at 0.0000 0.5000 0.0000
O ×8 at 0.9679 0.2089 0.7111; neighbours 1 Mo at 1.76 Å, 1 Zn at 2.00 Å
O ×4 at 0.7164 0.5000 0.6436; neighbours 1 Mo at 1.84 Å, 2 Zn at 2.09 Å
O ×4 at 0.8355 0.5000 0.3759; neighbours 2 Zn at 2.21 Å
O ×4 at 0.6926 0.5000 0.0467; neighbours 1 Mo at 1.73 Å
Volume 207.4 Å³ per formula unit, formation energy -0.755 eV/atom

* * *

Crystal structure (±0.03 eV per atom)

### KLaGaBiO6
Space group F-43m (No. 216), 40 atoms in the conventional cell
Cell: a = 7.980 Å
K ×4; neighbours 12 O at 2.82 Å
La ×4; neighbours 12 O at 2.82 Å
Ga ×4; neighbours 6 O at 1.95 Å
Bi ×4; neighbours 6 O at 2.04 Å
O ×24; neighbours 1 Ga at 1.95 Å, 1 Bi at 2.04 Å, 2 K at 2.82 Å, 2 La at 2.82 Å
Volume 127.1 Å³ per formula unit, formation energy -20.46 eV per formula unit

* * *

Polymorphs of GaBiSe (±7 meV/atom)

A) P-1, 85.0 Å³ per formula unit, energy above the lowest 0 meV/atom
   Ga: 2 to 3 Se at 2.41–2.71 Å, 0 to 1 Bi at 2.73 Å
   Bi: 0 to 3 Se at 2.92–3.44 Å, 0 to 1 Ga at 2.73 Å, 0 to 1 Bi at 3.17 Å
   Se: 2 to 3 Ga at 2.41–2.71 Å, 1 to 2 Bi at 2.92–3.44 Å
B) Cm, 93.4 Å³ per formula unit, energy above the lowest 69 meV/atom
   Ga: 2 Se at 2.48–2.52 Å, 0 to 1 Bi at 2.75 Å
   Bi: 1 to 2 Se at 2.71–3.49 Å, 0 to 2 Ga at 2.75 Å
   Se: 2 Ga at 2.48–2.52 Å, 1 to 2 Bi at 2.71–3.49 Å

* * *

Polymorphs of GaBiO3

1) R3c, 59.9 Å³ per formula unit, energy above the lowest 28 meV/atom; a = 5.511 Å, c = 13.670 Å
   Ga (0.333, 0.667, 0.155): 6 O at 1.92–2.08 Å
   Bi (0.000, 0.000, 0.210): 6 O at 2.23–2.54 Å
   O (0.545, 0.981, 0.258): 2 Ga at 1.92–2.08 Å, 2 Bi at 2.23–2.54 Å

2) Pcca, 68.4 Å³ per formula unit, energy above the lowest 0 meV/atom; a = 5.404 Å, b = 5.118 Å, c = 9.887 Å
   Ga (0.750, 0.000, 0.858): 4 O at 1.85 Å
   Bi (0.250, 0.500, 0.389): 6 O at 2.15–2.68 Å
   O (0.096, 0.730, 0.550): 1 Ga at 1.85 Å, 2 Bi at 2.15–2.29 Å
   O (0.000, 0.136, 0.750): 2 Ga at 1.86 Å, 2 Bi at 2.68 Å

3) Cm, 61.3 Å³ per formula unit, energy above the lowest 38 meV/atom; a = 5.605 Å, b = 5.514 Å, c = 3.967 Å, β = 91.4 °
   Ga (0.510, 0.000, 0.488): 6 O at 1.90–2.11 Å
   Bi (0.078, 0.000, 0.919): 9 O at 2.17–2.89 Å
   O (0.726, 0.736, 0.540): 2 Ga at 1.90–2.07 Å, 3 Bi at 2.17–2.89 Å
   O (0.462, 0.000, 0.012): 2 Ga at 1.90–2.11 Å, 3 Bi at 2.17–2.86 Å